Crystal structure (computed, machine-learned potential, ±0.03 eV per atom)

### Hf2N2O
Space group P1 (No. 1), 40 atoms in the conventional cell
Cell: a = 8.675 Å, b = 8.691 Å, c = 8.694 Å, α = 109.40 °, β = 109.28 °, γ = 109.42 °
Hf ×1; neighbours 3 N at 2.09–2.18 Å, 3 O at 2.11–2.20 Å
Hf ×1; neighbours 5 N at 2.12–2.23 Å, 1 O at 2.24 Å
Hf ×1; neighbours 3 N at 2.07–2.11 Å, 3 O at 2.14–2.30 Å
Hf ×1; neighbours 3 N at 2.08–2.21 Å, 3 O at 2.11–2.21 Å
Hf ×1; neighbours 5 N at 2.09–2.20 Å, 1 O at 2.27 Å
Hf ×1; neighbours 3 N at 2.06–2.12 Å, 3 O at 2.11–2.31 Å
Hf ×1; neighbours 3 N at 2.07–2.09 Å, 3 O at 2.23–2.25 Å
Hf ×1; neighbours 4 N at 2.07–2.19 Å, 2 O at 2.24–2.28 Å
Hf ×1; neighbours 5 N at 2.13–2.28 Å, 1 O at 2.20 Å
Hf ×1; neighbours 4 N at 2.08–2.17 Å, 2 O at 2.20–2.26 Å
Hf ×1; neighbours 4 N at 2.11–2.21 Å, 2 O at 2.15–2.17 Å
Hf ×1; neighbours 5 N at 2.11–2.22 Å, 1 O at 2.26 Å
Hf ×1; neighbours 3 N at 2.07–2.18 Å, 3 O at 2.14–2.18 Å
Hf ×1; neighbours 4 N at 2.11–2.20 Å, 2 O at 2.20–2.22 Å
Hf ×1; neighbours 6 N at 2.15–2.25 Å
Hf ×1; neighbours 4 N at 2.13–2.22 Å, 2 O at 2.15–2.20 Å
N ×1; neighbours 4 Hf at 2.06–2.23 Å
N ×1; neighbours 4 Hf at 2.11–2.19 Å
N ×1; neighbours 4 Hf at 2.11–2.28 Å
N ×1; neighbours 4 Hf at 2.11–2.20 Å
N ×1; neighbours 4 Hf at 2.11–2.18 Å
N ×1; neighbours 4 Hf at 2.08–2.20 Å
N ×1; neighbours 4 Hf at 2.08–2.22 Å
N ×1; neighbours 4 Hf at 2.09–2.22 Å
N ×1; neighbours 4 Hf at 2.07–2.20 Å
N ×1; neighbours 4 Hf at 2.07–2.25 Å
N ×1; neighbours 4 Hf at 2.07–2.19 Å
N ×1; neighbours 4 Hf at 2.07–2.21 Å
N ×1; neighbours 4 Hf at 2.08–2.22 Å
N ×1; neighbours 4 Hf at 2.07–2.18 Å
N ×1; neighbours 4 Hf at 2.08–2.16 Å
N ×1; neighbours 4 Hf at 2.13–2.22 Å
O ×1; neighbours 4 Hf at 2.11–2.28 Å
O ×1; neighbours 4 Hf at 2.18–2.24 Å
O ×1; neighbours 4 Hf at 2.11–2.26 Å
O ×1; neighbours 4 Hf at 2.15–2.28 Å
O ×1; neighbours 4 Hf at 2.14–2.30 Å
O ×1; neighbours 4 Hf at 2.11–2.27 Å
O ×1; neighbours 4 Hf at 2.14–2.31 Å
O ×1; neighbours 4 Hf at 2.15–2.24 Å
Volume 63.3 Å³ per formula unit, formation energy -11.96 eV per formula unit